Crystal structure (calculated, machine-learned potential, ±0.03 eV/atom)

LiMn2OF3
Space group P-3m1 (No. 164), 14 atoms in the conventional cell
Cell: a = 6.163 Å, c = 5.140 Å
Li ×2 at 0.3333 0.6667 0.0258; neighbours 1 O at 1.82 Å, 3 F at 1.97 Å
Mn ×3 at 0.5000 0.5000 0.5000; neighbours 2 O at 1.99 Å, 4 F at 2.27 Å
Mn ×1 at 0.0000 0.0000 0.0000; neighbours 6 F at 2.16 Å
O ×2 at 0.3333 0.6667 0.6715; neighbours 1 Li at 1.82 Å, 3 Mn at 1.99 Å
F ×6 at 0.1733 0.3467 0.2162; neighbours 1 Li at 1.97 Å, 3 Mn at 2.16–2.27 Å
Volume 84.5 Å³ per formula unit, formation energy -2.693 eV/atom
Same arrangement of atoms: LiFe2OF3